Crystal structure (computed, from a machine-learned potential, ±0.03 eV/atom)

Ba2CaI6
Space group P2_1/c (No. 14), 36 atoms in the conventional cell
Cell: a = 10.506 Å, b = 9.364 Å, c = 17.937 Å, β = 124.41 °
Ba ×4 at 0.7050 0.7223 0.5905; neighbours 9 I at 3.45–3.89 Å
Ba ×4 at 0.3576 0.8896 0.2128; neighbours 9 I at 3.45–4.31 Å
Ca ×4 at 0.0677 0.6498 0.9273; neighbours 6 I at 2.99–3.14 Å
I ×4 at 0.9709 0.3351 0.9135; neighbours 2 Ca at 3.08–3.10 Å, 2 Ba at 3.55–3.60 Å
I ×4 at 0.2736 0.2556 0.2033; neighbours 1 Ca at 3.10 Å, 3 Ba at 3.50–3.58 Å
I ×4 at 0.4198 0.6074 0.3622; neighbours 4 Ba at 3.55–3.87 Å
I ×4 at 0.1712 0.9511 0.9842; neighbours 1 Ca at 2.99 Å, 2 Ba at 3.45 Å
I ×4 at 0.5934 0.0479 0.4301; neighbours 1 Ca at 3.14 Å, 4 Ba at 3.55–4.31 Å
I ×4 at 0.9044 0.0529 0.7244; neighbours 1 Ca at 3.04 Å, 3 Ba at 3.55–3.87 Å
Volume 364.0 Å³ per formula unit, formation energy -1.990 eV/atom


Crystal structures (±1.2 kcal/mol per atom)

Li3BiB2O6
Space group P-1 (No. 2), 24 atoms in the conventional cell
Cell: a = 4.579 Å, b = 7.585 Å, c = 8.628 Å, α = 108.70 °, β = 92.65 °, γ = 94.41 °
Li ×2; neighbours 4 O at 1.94–1.99 Å
Li ×2; neighbours 4 O at 1.95–2.05 Å
Li ×2; neighbours 4 O at 1.83–2.02 Å
Bi ×2; neighbours 5 O at 2.14–2.70 Å
B ×2; neighbours 3 O at 1.37–1.39 Å
B ×2; neighbours 3 O at 1.34–1.41 Å
O ×2; neighbours 1 B at 1.38 Å, 1 Li at 1.98 Å, 1 Bi at 2.14 Å
O ×2; neighbours 1 B at 1.41 Å, 1 Li at 1.97 Å, 1 Bi at 2.19 Å
O ×2; neighbours 1 B at 1.39 Å, 2 Li at 2.02–2.05 Å, 1 Bi at 2.26 Å
O ×2; neighbours 1 B at 1.37 Å, 4 Li at 1.98–2.05 Å
O ×2; neighbours 1 B at 1.34 Å, 3 Li at 1.83–1.95 Å
O ×2; neighbours 1 B at 1.39 Å, 1 Li at 1.85 Å, 2 Bi at 2.26–2.70 Å
Volume 141.1 Å³ per formula unit, formation energy -614 kcal/mol

---

ZrSi2O2
Space group I-42d (No. 122), 40 atoms in the conventional cell
Cell: a = 6.276 Å, c = 16.804 Å
Zr ×8; neighbours 2 O at 1.99 Å
Si ×16; neighbours 1 O at 1.64 Å, 2 Si at 2.33–2.39 Å
O ×16; neighbours 1 Si at 1.64 Å, 1 Zr at 1.99 Å
Volume 82.7 Å³ per formula unit, formation energy -179 kcal/mol

---

Mg2Ge
Space group P6_3/mmc (No. 194), 6 atoms in the conventional cell
Cell: a = 4.634 Å, c = 6.192 Å
Mg ×2; neighbours 6 Ge at 3.09 Å, 8 Mg at 3.09 Å
Mg ×2; neighbours 5 Ge at 2.68–3.10 Å, 6 Mg at 3.09 Å
Ge ×2; neighbours 11 Mg at 2.68–3.10 Å
Volume 57.6 Å³ per formula unit, formation energy -10 kcal/mol